Mixtures of solids and their lowest-energy products at 0 K (calculated, from a machine-learned potential)

IrF3 + BF3: no products of lower energy found
HfBr4 + Rh: no products of lower energy found
3 MnO2 + Tc -> Mn3O4 + TcO2   -275 ± 19 kJ/mol
ErF3 + Ru: no products of lower energy found
8 CdS + 8 P2S3 -> P4S3 + P4S5 + 8 CdPS3   -329 ± 90 kJ/mol
PdBr2 + Pb -> Pd + PbBr2   -153 ± 8 kJ/mol
Y2Te3 + OsTe2: no products of lower energy found
Ga2Te3 + 6 Na -> 2 Ga + 3 Na2Te   -767 ± 40 kJ/mol
3 SbCl5 + 2 Re -> 2 ReCl3 + 3 SbCl3   -351 ± 40 kJ/mol
WCl4 + MnCl2: no products of lower energy found